Relaxed crystal structure (computed, machine-learned potential, ±0.07 eV per atom)

### NpOs2
Space group Fd-3m (No. 227), 24 atoms in the conventional cell
Cell: a = 7.505 Å
Np ×8; neighbours 12 Os at 3.11 Å, 4 Np at 3.25 Å
Os ×16; neighbours 6 Os at 2.65 Å, 6 Np at 3.11 Å
Volume 52.9 Å³ per formula unit, formation energy -0.22 eV per formula unit
Same arrangement of atoms: ScNi2, GdRu2, NbCo2, HoPt2

Relaxed crystal structures (±0.05 eV/atom)

### AgLa5Se8
Space group I-4 (No. 82), 28 atoms in the conventional cell
Cell: a = 8.929 Å, c = 9.060 Å
La ×8 at 0.2486 0.6290 0.3691; neighbours 8 Se at 2.99–3.28 Å
La ×2 at 0.0000 0.5000 0.7500; neighbours 8 Se at 3.00–3.18 Å
Ag ×2 at 0.0000 0.0000 0.5000; neighbours 8 Se at 2.95–3.32 Å
Se ×8 at 0.3209 0.5780 0.6881; neighbours 5 La at 3.00–3.20 Å, 1 Ag at 3.32 Å
Se ×8 at 0.9292 0.6807 0.4561; neighbours 1 Ag at 2.95 Å, 5 La at 2.99–3.28 Å
Volume 361.2 Å³ per formula unit, formation energy -2.070 eV/atom

### PdAu
Space group R-3m (No. 166), 6 atoms in the conventional cell
Cell: a = 2.809 Å, c = 13.675 Å
Pd ×3 at 0.6667 0.3333 0.8333; neighbours 6 Au at 2.80 Å, 6 Pd at 2.81 Å
Au ×3 at 0.3333 0.6667 0.6667; neighbours 6 Pd at 2.80 Å, 6 Au at 2.81 Å
Volume 31.1 Å³ per formula unit, formation energy -0.072 eV/atom

### Rb10Si6O17
Space group Pbca (No. 61), 132 atoms in the conventional cell
Cell: a = 12.777 Å, b = 13.527 Å, c = 13.637 Å
Rb ×8 at 0.9688 0.7859 0.8615; neighbours 7 O at 2.69–3.20 Å
Rb ×8 at 0.2089 0.7141 0.0604; neighbours 6 O at 2.85–3.22 Å
Rb ×8 at 0.6507 0.9649 0.4587; neighbours 7 O at 2.70–3.69 Å
Rb ×8 at 0.5614 0.9889 0.7748; neighbours 7 O at 2.79–3.48 Å
Rb ×8 at 0.7030 0.6245 0.7057; neighbours 7 O at 2.71–3.46 Å
Si ×8 at 0.4173 0.9092 0.9871; neighbours 4 O at 1.58–1.65 Å
Si ×8 at 0.9440 0.7842 0.1161; neighbours 4 O at 1.59–1.70 Å
Si ×8 at 0.2195 0.1310 0.3155; neighbours 4 O at 1.59–1.69 Å
O ×8 at 0.8539 0.8857 0.4166; neighbours 1 Si at 1.58 Å, 5 Rb at 2.79–3.46 Å
O ×8 at 0.5393 0.6723 0.8223; neighbours 1 Si at 1.59 Å, 5 Rb at 2.71–3.10 Å
O ×8 at 0.8581 0.7300 0.1911; neighbours 2 Si at 1.67 Å, 2 Rb at 2.73–2.80 Å
O ×8 at 0.8458 0.9440 0.6066; neighbours 2 Si at 1.64–1.69 Å, 3 Rb at 2.86–3.25 Å
O ×8 at 0.8841 0.6409 0.5458; neighbours 1 Si at 1.59 Å, 5 Rb at 2.70–3.69 Å
O ×8 at 0.6710 0.6596 0.1364; neighbours 1 Si at 1.59 Å, 5 Rb at 2.69–3.22 Å
O ×8 at 0.7795 0.5780 0.2889; neighbours 1 Si at 1.59 Å, 5 Rb at 2.90–3.20 Å
O ×8 at 0.0119 0.1855 0.4490; neighbours 2 Si at 1.65–1.70 Å, 3 Rb at 2.85–3.48 Å
O ×4 at 0.5000 0.0000 0.0000; neighbours 2 Si at 1.63 Å, 2 Rb at 3.17 Å
Volume 589.2 Å³ per formula unit, formation energy -2.684 eV/atom

### BaAs2F12
Space group P-4 (No. 81), 60 atoms in the conventional cell
Cell: a = 9.734 Å, c = 9.645 Å
Ba ×2 at 0.5000 0.0000 0.4775; neighbours 12 F at 2.73–3.14 Å
Ba ×1 at 0.0000 0.0000 0.0000; neighbours 16 F at 2.79–3.13 Å
Ba ×1 at 0.0000 0.0000 0.5000; neighbours 8 F at 2.63–2.66 Å
As ×4 at 0.2412 0.2171 0.7860; neighbours 6 F at 1.67–1.79 Å
As ×4 at 0.7180 0.7641 0.2834; neighbours 6 F at 1.67–1.81 Å
F ×4 at 0.1272 0.0859 0.7248; neighbours 1 As at 1.79 Å, 2 Ba at 2.63–3.05 Å
F ×4 at 0.8917 0.7355 0.8919; neighbours 1 As at 1.71 Å, 1 Ba at 2.97 Å
F ×4 at 0.3623 0.1525 0.6717; neighbours 1 As at 1.73 Å, 1 Ba at 2.74 Å
F ×4 at 0.3166 0.8245 0.3475; neighbours 1 As at 1.73 Å, 1 Ba at 2.77 Å
F ×4 at 0.3902 0.2959 0.4087; neighbours 1 As at 1.71 Å, 1 Ba at 3.14 Å
F ×4 at 0.8756 0.4089 0.7691; neighbours 1 As at 1.72 Å, 1 Ba at 2.81 Å
F ×4 at 0.6785 0.6417 0.1687; neighbours 1 As at 1.67 Å
F ×4 at 0.1672 0.1584 0.1721; neighbours 1 As at 1.72 Å, 1 Ba at 2.79 Å
F ×4 at 0.6708 0.1464 0.6469; neighbours 1 As at 1.74 Å, 1 Ba at 2.73 Å
F ×4 at 0.7643 0.8957 0.4069; neighbours 1 As at 1.81 Å, 2 Ba at 2.66–2.85 Å
F ×4 at 0.3454 0.3432 0.8388; neighbours 1 As at 1.67 Å
F ×4 at 0.1002 0.7080 0.0913; neighbours 1 As at 1.71 Å, 1 Ba at 3.13 Å
Volume 228.5 Å³ per formula unit, formation energy -2.730 eV/atom

### K2MgC2O6
Space group R-3m (No. 166), 33 atoms in the conventional cell
Cell: a = 5.127 Å, c = 17.075 Å
K ×6 at 0.0000 0.0000 0.2098; neighbours 9 O at 2.71–2.88 Å
Mg ×3 at 0.6667 0.3333 0.3333; neighbours 6 O at 2.08 Å
C ×6 at 0.3333 0.6667 0.2623; neighbours 3 O at 1.29 Å
O ×18 at 0.4781 0.5219 0.2609; neighbours 1 C at 1.29 Å, 1 Mg at 2.08 Å, 3 K at 2.71–2.88 Å
Volume 129.6 Å³ per formula unit, formation energy -2.155 eV/atom

### Li2FeVP4O14
Space group P2_1 (No. 4), 44 atoms in the conventional cell
Cell: a = 7.023 Å, b = 8.072 Å, c = 9.597 Å, β = 110.96 °
Li ×2 at 0.8285 0.6379 0.7524; neighbours 4 O at 1.94–2.04 Å
Li ×2 at 0.1691 0.1392 0.7455; neighbours 4 O at 1.93–2.03 Å
V ×2 at 0.7724 0.0008 0.7438; neighbours 6 O at 1.95–2.04 Å
Fe ×2 at 0.2344 0.5001 0.7575; neighbours 6 O at 1.94–2.06 Å
P ×2 at 0.5825 0.2151 0.9369; neighbours 4 O at 1.50–1.60 Å
P ×2 at 0.9771 0.3220 0.9403; neighbours 4 O at 1.51–1.60 Å
P ×2 at 0.0237 0.8189 0.5612; neighbours 4 O at 1.51–1.59 Å
P ×2 at 0.5839 0.2163 0.4384; neighbours 4 O at 1.51–1.60 Å
O ×2 at 0.7445 0.3480 0.9231; neighbours 2 P at 1.60 Å
O ×2 at 0.5858 0.0630 0.8447; neighbours 1 P at 1.52 Å, 1 V at 1.95 Å
O ×2 at 0.8969 0.8222 0.8939; neighbours 1 P at 1.52 Å, 1 Li at 1.95 Å, 1 V at 2.00 Å
O ×2 at 0.9925 0.1570 0.8703; neighbours 1 P at 1.51 Å, 1 Li at 2.01 Å, 1 V at 2.03 Å
O ×2 at 0.0205 0.4667 0.8562; neighbours 1 P at 1.51 Å, 1 Li at 1.94 Å, 1 Fe at 2.06 Å
O ×2 at 0.3641 0.6747 0.9008; neighbours 1 P at 1.50 Å, 1 Fe at 1.95 Å
O ×2 at 0.3794 0.3032 0.8714; neighbours 1 P at 1.51 Å, 1 Fe at 1.99 Å, 1 Li at 2.03 Å
O ×2 at 0.6192 0.8030 0.6234; neighbours 1 P at 1.51 Å, 1 V at 2.04 Å, 1 Li at 2.04 Å
O ×2 at 0.6485 0.1787 0.6026; neighbours 1 P at 1.51 Å, 1 V at 1.95 Å
O ×2 at 0.9804 0.9630 0.6473; neighbours 1 P at 1.52 Å, 1 Li at 1.94 Å, 1 V at 2.01 Å
O ×2 at 0.0109 0.6537 0.6325; neighbours 1 P at 1.52 Å, 1 Li at 2.01 Å, 1 Fe at 2.02 Å
O ×2 at 0.1020 0.3197 0.6035; neighbours 1 P at 1.51 Å, 1 Li at 1.93 Å, 1 Fe at 2.05 Å
O ×2 at 0.4138 0.5629 0.6523; neighbours 1 P at 1.52 Å, 1 Fe at 1.94 Å
O ×2 at 0.2563 0.8483 0.5805; neighbours 2 P at 1.59 Å
Volume 254.0 Å³ per formula unit, formation energy -2.519 eV/atom

### YNiGa
Space group Pnma (No. 62), 12 atoms in the conventional cell
Cell: a = 6.866 Å, b = 4.267 Å, c = 7.305 Å
Y ×4 at 0.0150 0.7500 0.6977; neighbours 6 Ni at 2.85–3.28 Å, 6 Ga at 3.00–3.12 Å, 6 Y at 3.52–4.27 Å
Ga ×4 at 0.1794 0.7500 0.0784; neighbours 4 Ni at 2.49–2.67 Å, 6 Y at 3.00–3.12 Å
Ni ×4 at 0.7913 0.7500 0.0941; neighbours 4 Ga at 2.49–2.67 Å, 6 Y at 2.85–3.28 Å
Volume 53.5 Å³ per formula unit, formation energy -0.692 eV/atom

### Rb2ErTiP3O12
Space group P2_13 (No. 198), 76 atoms in the conventional cell
Cell: a = 10.153 Å
Rb ×4 at 0.3256 0.8256 0.6744; neighbours 15 O at 2.89–3.64 Å
Rb ×4 at 0.5413 0.0413 0.4587; neighbours 15 O at 3.00–3.60 Å
Er ×4 at 0.8308 0.3308 0.1692; neighbours 6 O at 2.19–2.22 Å
Ti ×4 at 0.1070 0.6070 0.8930; neighbours 6 O at 1.94 Å
P ×12 at 0.1368 0.5057 0.1993; neighbours 4 O at 1.51–1.55 Å
O ×12 at 0.1647 0.5104 0.0494; neighbours 1 P at 1.55 Å, 1 Ti at 1.96 Å, 2 Rb at 3.00–3.64 Å
O ×12 at 0.2369 0.5475 0.7654; neighbours 1 P at 1.55 Å, 1 Ti at 1.94 Å, 3 Rb at 3.10–3.60 Å
O ×12 at 0.7545 0.3961 0.3600; neighbours 1 P at 1.51 Å, 1 Er at 2.19 Å, 2 Rb at 2.94–3.50 Å
O ×12 at 0.0252 0.4103 0.2286; neighbours 1 P at 1.52 Å, 1 Er at 2.22 Å, 3 Rb at 2.89–3.50 Å
Volume 261.6 Å³ per formula unit, formation energy -2.980 eV/atom